# Crystal structures (calculated, ±5 kJ/mol per atom)

Ba3LuB9O18
Space group P6_3/m (No. 176), 62 atoms in the conventional cell
Cell: a = 7.165 Å, c = 16.548 Å
Ba ×4 at 0.6667 0.3333 0.3712; neighbours 9 O at 2.69–2.96 Å
Ba ×2 at 0.0000 0.0000 0.2500; neighbours 12 O at 2.72–3.29 Å
Lu ×2 at 0.0000 0.0000 0.5000; neighbours 6 O at 2.21 Å
B ×12 at 0.2828 0.8350 0.0816; neighbours 3 O at 1.32–1.40 Å
B ×6 at 0.4945 0.1154 0.7500; neighbours 3 O at 1.32–1.41 Å
O ×12 at 0.8783 0.3819 0.5808; neighbours 2 B at 1.40 Å, 1 Ba at 2.96 Å
O ×12 at 0.2423 0.9959 0.4182; neighbours 1 B at 1.32 Å, 1 Lu at 2.21 Å, 2 Ba at 2.89–3.29 Å
O ×6 at 0.6686 0.0836 0.2500; neighbours 1 B at 1.32 Å, 3 Ba at 2.69–2.72 Å
O ×6 at 0.7101 0.1667 0.7500; neighbours 2 B at 1.40 Å, 1 Ba at 2.87 Å
Volume 367.9 Å³ per formula unit, formation energy -9142 kJ/mol
Same arrangement of atoms: Ba3DyB9O18, Ba3ErB9O18, Ba3PrB9O18, Ba3SmB9O18

BaMg6B
Space group Pm (No. 6), 8 atoms in the conventional cell
Cell: a = 6.690 Å, b = 3.398 Å, c = 8.491 Å, β = 101.10 °
Ba ×1 at 0.7598 0.0000 0.5356; neighbours 2 B at 3.09 Å, 2 Ba at 3.40 Å, 12 Mg at 3.43–4.05 Å
Mg ×1 at 0.9041 0.0000 0.1695; neighbours 2 B at 2.43 Å, 10 Mg at 3.07–3.49 Å, 1 Ba at 3.43 Å
Mg ×1 at 0.4180 0.0000 0.1446; neighbours 2 B at 2.39 Å, 10 Mg at 3.06–3.49 Å, 1 Ba at 3.65 Å
Mg ×1 at 0.3031 0.0000 0.7005; neighbours 8 Mg at 3.06–3.40 Å, 2 Ba at 3.60–3.64 Å
Mg ×1 at 0.6209 0.5000 0.9199; neighbours 1 B at 2.55 Å, 9 Mg at 3.06–3.40 Å, 2 Ba at 3.94 Å
Mg ×1 at 0.0811 0.5000 0.9132; neighbours 9 Mg at 3.06–3.40 Å, 2 Ba at 3.89 Å
Mg ×1 at 0.2444 0.5000 0.3910; neighbours 8 Mg at 3.09–3.40 Å, 4 Ba at 3.83–4.05 Å
B ×1 at 0.6687 0.5000 0.2256; neighbours 5 Mg at 2.39–2.55 Å, 2 Ba at 3.09 Å
Volume 189.4 Å³ per formula unit, formation energy 120 kJ/mol

BaMg14B
Space group P1 (No. 1), 16 atoms in the conventional cell
Cell: a = 6.132 Å, b = 6.612 Å, c = 10.778 Å, α = 91.98 °, β = 90.07 °, γ = 117.56 °
Ba ×1 at 0.6887 0.8834 0.8775; neighbours 14 Mg at 3.24–4.41 Å, 2 B at 3.41–3.43 Å
Mg ×1 at 0.6707 0.8405 0.3653; neighbours 12 Mg at 3.07–3.32 Å
Mg ×1 at 0.1771 0.8532 0.3697; neighbours 11 Mg at 3.07–3.43 Å
Mg ×1 at 0.7158 0.4053 0.8711; neighbours 1 B at 2.41 Å, 7 Mg at 2.90–3.40 Å, 2 Ba at 3.24–3.38 Å
Mg ×1 at 0.6675 0.3420 0.3733; neighbours 11 Mg at 3.02–3.43 Å
Mg ×1 at 0.1872 0.4036 0.8709; neighbours 1 B at 2.42 Å, 7 Mg at 2.90–3.39 Å, 2 Ba at 3.24–3.39 Å
Mg ×1 at 0.1749 0.3406 0.3726; neighbours 11 Mg at 3.02–3.43 Å
Mg ×1 at 0.8409 0.6770 0.6021; neighbours 10 Mg at 3.05–3.36 Å, 1 Ba at 3.53 Å
Mg ×1 at 0.8153 0.6344 0.1334; neighbours 1 B at 2.40 Å, 9 Mg at 3.05–3.49 Å, 1 Ba at 3.52 Å
Mg ×1 at 0.3382 0.6751 0.6007; neighbours 10 Mg at 3.05–3.37 Å, 1 Ba at 3.52 Å
Mg ×1 at 0.3179 0.6337 0.1335; neighbours 1 B at 2.40 Å, 9 Mg at 3.05–3.50 Å, 1 Ba at 3.52 Å
Mg ×1 at 0.8443 0.1865 0.6071; neighbours 11 Mg at 3.09–3.40 Å, 1 Ba at 3.47 Å
Mg ×1 at 0.8348 0.1708 0.1468; neighbours 9 Mg at 3.03–3.50 Å, 1 Ba at 3.30 Å
Mg ×1 at 0.3402 0.1783 0.6410; neighbours 11 Mg at 3.09–3.43 Å, 2 Ba at 4.36–4.41 Å
Mg ×1 at 0.2919 0.0855 0.0680; neighbours 1 B at 2.52 Å, 6 Mg at 3.17–3.31 Å, 2 Ba at 3.84–3.86 Å
B ×1 at 0.0946 0.6900 0.9668; neighbours 5 Mg at 2.40–2.52 Å, 2 Ba at 3.41–3.43 Å
Volume 387.1 Å³ per formula unit, formation energy 250 kJ/mol